Relaxed crystal structures (calculated, from a machine-learned potential, ±3 kJ/mol per atom)

### Sr2MgMnO4
Space group Pmm2 (No. 25), 8 atoms in the conventional cell
Cell: a = 3.445 Å, b = 4.080 Å, c = 7.815 Å
Sr ×1 at 0.0000 0.5000 0.6582
Sr ×1 at 0.5000 0.0000 0.3321
Mg ×1 at 0.0000 0.5000 0.0883
Mn ×1 at 0.5000 0.0000 0.9114
O ×1 at 0.0000 0.5000 0.3466
O ×1 at 0.5000 0.0000 0.6454
O ×1 at 0.0000 0.0000 0.0760
O ×1 at 0.5000 0.5000 0.9419
Volume 109.8 Å³ per formula unit, formation energy -2141 kJ/mol

### Sr2MgMnO4
Space group P4mm (No. 99), 8 atoms in the conventional cell
Cell: a = 3.840 Å, c = 7.631 Å
Sr ×1 at 0.0000 0.0000 0.6745
Sr ×1 at 0.5000 0.5000 0.3342
Mg ×1 at 0.0000 0.0000 0.1091
Mn ×1 at 0.5000 0.5000 0.9299
O ×1 at 0.0000 0.0000 0.3690
O ×1 at 0.5000 0.5000 0.6609
O ×2 at 0.0000 0.5000 0.0400
Volume 112.5 Å³ per formula unit, formation energy -2104 kJ/mol

* * *

### Sr2MgMnZrO6
Space group P1 (No. 1), 11 atoms in the conventional cell
Cell: a = 5.666 Å, b = 5.714 Å, c = 5.895 Å, α = 118.66 °, β = 106.28 °, γ = 100.80 °
Sr ×1 at 0.7988 0.5561 0.2363; neighbours 9 O at 2.45–3.38 Å
Sr ×1 at 0.1801 0.3997 0.7918; neighbours 8 O at 2.43–3.27 Å
Mg ×1 at 0.4116 0.7528 0.5698; neighbours 5 O at 1.96–2.23 Å
Zr ×1 at 0.9906 0.9764 0.0110; neighbours 6 O at 2.06–2.14 Å
Mn ×1 at 0.5639 0.1950 0.4524; neighbours 5 O at 2.01–2.31 Å
O ×1 at 0.2092 0.8547 0.2668; neighbours 1 Mn at 2.07 Å, 1 Zr at 2.14 Å, 1 Mg at 2.22 Å, 3 Sr at 2.52–3.25 Å
O ×1 at 0.1436 0.7886 0.7202; neighbours 1 Mg at 1.96 Å, 1 Zr at 2.06 Å, 3 Sr at 2.45–3.27 Å
O ×1 at 0.3278 0.3661 0.2221; neighbours 1 Mg at 2.01 Å, 1 Zr at 2.14 Å, 1 Mn at 2.31 Å, 3 Sr at 2.55–3.38 Å
O ×1 at 0.7562 0.0780 0.7470; neighbours 1 Mg at 2.00 Å, 1 Zr at 2.13 Å, 1 Mn at 2.23 Å, 3 Sr at 2.60–3.18 Å
O ×1 at 0.8462 0.1719 0.3077; neighbours 1 Mn at 2.01 Å, 1 Zr at 2.06 Å, 3 Sr at 2.43–3.29 Å
O ×1 at 0.6410 0.5986 0.8059; neighbours 1 Mn at 2.09 Å, 1 Zr at 2.14 Å, 1 Mg at 2.23 Å, 2 Sr at 2.59–2.61 Å
Volume 148.6 Å³ per formula unit, formation energy -3237 kJ/mol

### Sr2MgMnZrO6
Space group R3m (No. 160), 33 atoms in the conventional cell
Cell: a = 5.824 Å, c = 16.411 Å
Sr ×3 at 0.6667 0.3333 0.6467; neighbours 9 O at 2.34–3.07 Å
Sr ×3 at 0.3333 0.6667 0.3815; neighbours 9 O at 2.63–2.95 Å
Mg ×3 at 0.6667 0.3333 0.4679; neighbours 3 O at 1.89 Å
Zr ×3 at 0.3333 0.6667 0.6396; neighbours 6 O at 1.95–2.35 Å
Mn ×3 at 0.0000 0.0000 0.5030; neighbours 6 O at 2.13–2.32 Å
O ×9 at 0.3436 0.1718 0.4094; neighbours 1 Mg at 1.89 Å, 1 Mn at 2.32 Å, 3 Sr at 2.34–2.95 Å, 1 Zr at 2.35 Å
O ×9 at 0.1592 0.8408 0.5881; neighbours 1 Zr at 1.95 Å, 1 Mn at 2.13 Å, 3 Sr at 2.63–3.07 Å
Volume 160.7 Å³ per formula unit, formation energy -2890 kJ/mol

### Mg2Mn2Ta2O9
Space group P-3c1 (No. 165), 30 atoms in the conventional cell
Cell: a = 5.212 Å, c = 14.247 Å
Mg ×4 at 0.3333 0.6667 0.8088; neighbours 6 O at 2.05–2.19 Å
Ta ×4 at 0.0000 0.0000 0.6453; neighbours 6 O at 1.90–2.12 Å
Mn ×4 at 0.3333 0.6667 0.5208; neighbours 6 O at 2.12–2.24 Å
O ×6 at 0.2878 0.0000 0.7500; neighbours 2 Mg at 2.05 Å, 2 Ta at 2.12 Å
O ×12 at 0.3446 0.3084 0.5879; neighbours 1 Ta at 1.90 Å, 2 Mn at 2.12–2.24 Å, 1 Mg at 2.19 Å
Volume 167.6 Å³ per formula unit, formation energy -4176 kJ/mol